# Relaxed crystal structures (computed, ±5 kJ/mol per atom)

Mg6WBi
Space group Amm2 (No. 38), 16 atoms in the conventional cell
Cell: a = 5.068 Å, b = 6.250 Å, c = 10.465 Å
Mg ×4 at 0.5000 0.2415 0.0832; neighbours 2 W at 2.95–3.14 Å, 8 Mg at 3.02–3.23 Å, 2 Bi at 3.13 Å
Mg ×2 at 0.5000 0.5000 0.8371; neighbours 10 Mg at 3.04–3.13 Å, 2 W at 3.13 Å
Mg ×4 at 0.0000 0.2349 0.9115; neighbours 8 Mg at 2.94–3.31 Å, 2 Bi at 2.95–3.15 Å, 2 W at 3.02 Å
Mg ×2 at 0.0000 0.5000 0.6652; neighbours 10 Mg at 3.03–3.11 Å, 2 Bi at 3.13 Å
Bi ×2 at 0.0000 0.5000 0.1675; neighbours 10 Mg at 2.95–3.15 Å, 2 W at 3.12 Å
W ×2 at 0.5000 0.5000 0.3409; neighbours 10 Mg at 2.95–3.14 Å, 2 Bi at 3.12 Å
Volume 165.8 Å³ per formula unit, formation energy 200 kJ/mol

---

Mo4O11
Space group P2_1/c (No. 14), 60 atoms in the conventional cell
Cell: a = 6.690 Å, b = 5.437 Å, c = 24.506 Å, β = 94.32 °
Mo ×4 at 0.8152 0.7147 0.5431; neighbours 4 O at 1.75–1.77 Å
Mo ×4 at 0.1654 0.7295 0.7788; neighbours 6 O at 1.86–2.00 Å
Mo ×4 at 0.5038 0.2274 0.8367; neighbours 6 O at 1.79–2.09 Å
Mo ×4 at 0.8435 0.7368 0.8982; neighbours 6 O at 1.75–2.15 Å
O ×4 at 0.2846 0.5116 0.6199; neighbours 2 Mo at 1.76–2.07 Å
O ×4 at 0.6402 0.0385 0.1840; neighbours 2 Mo at 1.79–1.98 Å
O ×4 at 0.3311 0.7309 0.7184; neighbours 2 Mo at 1.81–1.92 Å
O ×4 at 0.9921 0.9421 0.5611; neighbours 2 Mo at 1.75–2.15 Å
O ×4 at 0.3783 0.2656 0.4125; neighbours 2 Mo at 1.76–2.09 Å
O ×4 at 0.0684 0.5767 0.4479; neighbours 2 Mo at 1.77–2.12 Å
O ×4 at 0.3289 0.0144 0.6266; neighbours 2 Mo at 1.75–2.08 Å
O ×4 at 0.7156 0.7436 0.9747; neighbours 2 Mo at 1.77–2.12 Å
O ×4 at 0.9880 0.0036 0.2474; neighbours 2 Mo at 1.86 Å
O ×4 at 0.3308 0.4563 0.8101; neighbours 2 Mo at 1.79–1.97 Å
O ×4 at 0.9888 0.2278 0.6542; neighbours 2 Mo at 1.77–2.00 Å
Volume 222.2 Å³ per formula unit, formation energy -2837 kJ/mol

---

Tc2FeGe
Space group P4/mmm (No. 123), 4 atoms in the conventional cell
Cell: a = 3.005 Å, c = 5.946 Å
Fe ×1 at 0.5000 0.5000 0.0000; neighbours 8 Tc at 2.60 Å, 2 Ge at 2.97 Å, 4 Fe at 3.00 Å
Tc ×2 at 0.0000 0.0000 0.7493; neighbours 4 Ge at 2.59 Å, 4 Fe at 2.60 Å, 6 Tc at 2.96–3.00 Å
Ge ×1 at 0.5000 0.5000 0.5000; neighbours 8 Tc at 2.59 Å, 2 Fe at 2.97 Å
Volume 53.7 Å³ per formula unit, formation energy -10 kJ/mol

---

LiBaH3
Space group Pm-3m (No. 221), 5 atoms in the conventional cell
Cell: a = 3.960 Å
Ba ×1 at 0.5000 0.5000 0.5000; neighbours 12 H at 2.80 Å
Li ×1 at 0.0000 0.0000 0.0000; neighbours 6 H at 1.98 Å
H ×3 at 0.0000 0.5000 0.0000; neighbours 2 Li at 1.98 Å, 4 Ba at 2.80 Å
Volume 62.1 Å³ per formula unit, formation energy -298 kJ/mol

---

Ba5Co4PtClO13
Space group P6_3/mmc (No. 194), 48 atoms in the conventional cell
Cell: a = 5.657 Å, c = 24.793 Å
Ba ×4 at 0.6667 0.3333 0.1307; neighbours 9 O at 2.60–2.87 Å, 1 Cl at 2.96 Å
Ba ×4 at 0.6667 0.3333 0.5426; neighbours 12 O at 2.85–3.18 Å
Ba ×2 at 0.0000 0.0000 0.2500; neighbours 9 O at 2.91–3.27 Å, 3 Cl at 3.27 Å
Co ×4 at 0.6667 0.3333 0.6772; neighbours 4 O at 1.80 Å
Co ×4 at 0.0000 0.0000 0.8935; neighbours 6 O at 1.92–1.95 Å
Pt ×2 at 0.0000 0.0000 0.5000; neighbours 6 O at 2.00 Å
Cl ×2 at 0.6667 0.3333 0.2500; neighbours 5 Ba at 2.96–3.27 Å
O ×12 at 0.8499 0.1501 0.0547; neighbours 1 Co at 1.95 Å, 1 Pt at 2.00 Å, 4 Ba at 2.60–3.01 Å
O ×12 at 0.1601 0.8399 0.1512; neighbours 2 Co at 1.82–1.92 Å, 4 Ba at 2.87–3.18 Å
O ×2 at 0.6667 0.3333 0.7500; neighbours 2 Co at 1.80 Å, 3 Ba at 3.27 Å
Volume 343.6 Å³ per formula unit, formation energy -4706 kJ/mol

---

CsH3O2
Space group Amm2 (No. 38), 12 atoms in the conventional cell
Cell: a = 4.171 Å, b = 4.455 Å, c = 8.124 Å
Cs ×2 at 0.5000 0.5000 0.4789; neighbours 12 O at 3.20–3.56 Å
H ×2 at 0.0000 0.5000 0.0613; neighbours 1 O at 0.97 Å
H ×4 at 0.0000 0.8149 0.2631; neighbours 1 O at 1.01 Å
O ×2 at 0.0000 0.5000 0.1803; neighbours 1 H at 0.97 Å, 6 Cs at 3.20–3.46 Å
O ×2 at 0.0000 0.0000 0.3347; neighbours 2 H at 1.01 Å, 6 Cs at 3.27–3.56 Å
Volume 75.5 Å³ per formula unit, formation energy -788 kJ/mol

* * *

# Relaxed crystal structures (±0.05 eV per atom)

### Na2ZnH10P2O12
Space group P2_1/c (No. 14), 108 atoms in the conventional cell
Cell: a = 8.923 Å, b = 13.214 Å, c = 10.050 Å, β = 117.16 °
Na ×4 at 0.6656 0.4648 0.3595; neighbours 6 O at 2.29–2.49 Å
Na ×4 at 0.8197 0.2738 0.1965; neighbours 6 O at 2.38–2.60 Å
Zn ×4 at 0.0983 0.3399 0.0395; neighbours 4 O at 1.93–1.96 Å
P ×4 at 0.7562 0.4382 0.8839; neighbours 4 O at 1.51–1.59 Å
P ×4 at 0.2285 0.1875 0.2958; neighbours 4 O at 1.51–1.58 Å
H ×4 at 0.5096 0.3594 0.7736; neighbours 1 O at 1.01 Å
H ×4 at 0.2161 0.0249 0.3495; neighbours 1 O at 1.00 Å
H ×4 at 0.7483 0.6479 0.5459; neighbours 1 O at 0.97 Å
H ×4 at 0.7705 0.5609 0.6568; neighbours 1 O at 0.98 Å
H ×4 at 0.4155 0.6078 0.9230; neighbours 1 O at 0.97 Å
H ×4 at 0.5490 0.6694 0.8986; neighbours 1 O at 0.97 Å
H ×4 at 0.4644 0.7015 0.5693; neighbours 1 O at 0.98 Å
H ×4 at 0.4187 0.6320 0.4313; neighbours 1 O at 0.97 Å
H ×4 at 0.0432 0.6521 0.4951; neighbours 1 O at 0.97 Å
H ×4 at 0.9823 0.5827 0.5820; neighbours 1 O at 0.97 Å
O ×4 at 0.8733 0.3568 0.8754; neighbours 1 P at 1.53 Å, 1 Zn at 1.94 Å, 1 Na at 2.38 Å
O ×4 at 0.2023 0.4583 0.1582; neighbours 1 P at 1.53 Å, 1 Zn at 1.93 Å
O ×4 at 0.0733 0.2386 0.1708; neighbours 1 P at 1.54 Å, 1 Zn at 1.96 Å, 1 Na at 2.44 Å
O ×4 at 0.2366 0.2900 0.9488; neighbours 1 P at 1.53 Å, 1 Zn at 1.95 Å
O ×4 at 0.7532 0.4364 0.0330; neighbours 1 P at 1.51 Å, 1 Na at 2.60 Å
O ×4 at 0.5734 0.4147 0.7525; neighbours 1 H at 1.01 Å, 1 P at 1.59 Å, 1 Na at 2.48 Å
O ×4 at 0.2029 0.0701 0.2649; neighbours 1 H at 1.00 Å, 1 P at 1.58 Å, 1 Na at 2.49 Å
O ×4 at 0.3884 0.2199 0.2920; neighbours 1 P at 1.51 Å
O ×4 at 0.7600 0.5750 0.5575; neighbours 2 H at 0.97 Å, 1 Na at 2.29 Å
O ×4 at 0.4383 0.6392 0.8467; neighbours 2 H at 0.97 Å, 2 Na at 2.30–2.43 Å
O ×4 at 0.3734 0.6610 0.4939; neighbours 2 H at 0.97 Å, 2 Na at 2.35–2.42 Å
O ×4 at 0.0819 0.6177 0.5903; neighbours 2 H at 0.97 Å, 2 Na at 2.34–2.39 Å
Volume 263.6 Å³ per formula unit, formation energy -46.72 eV per formula unit

### RbAuBr4
Space group P2_1/c (No. 14), 12 atoms in the conventional cell
Cell: a = 7.431 Å, b = 6.052 Å, c = 10.289 Å, β = 122.99 °
Rb ×2 at 0.0000 0.5000 0.5000; neighbours 10 Br at 3.50–3.72 Å
Au ×2 at 0.5000 0.0000 0.5000; neighbours 4 Br at 2.42–2.43 Å
Br ×4 at 0.8842 0.0094 0.6193; neighbours 1 Au at 2.42 Å, 3 Rb at 3.50–3.59 Å
Br ×4 at 0.5424 0.6988 0.6711; neighbours 1 Au at 2.43 Å, 2 Rb at 3.62–3.72 Å
Volume 194.1 Å³ per formula unit, formation energy -4.91 eV per formula unit

### Hf5Sb3
Space group Pnma (No. 62), 32 atoms in the conventional cell
Cell: a = 7.343 Å, b = 8.741 Å, c = 10.700 Å
Hf ×8 at 0.3028 0.4440 0.0596; neighbours 5 Sb at 2.81–3.07 Å, 10 Hf at 3.06–4.31 Å
Hf ×4 at 0.6425 0.2500 0.2143; neighbours 5 Sb at 2.81–3.01 Å, 10 Hf at 3.18–3.99 Å
Hf ×4 at 0.6944 0.7500 0.2248; neighbours 6 Sb at 2.79–3.18 Å, 10 Hf at 3.09–4.31 Å
Hf ×4 at 0.5283 0.7500 0.4905; neighbours 5 Sb at 2.90–2.96 Å, 8 Hf at 3.06–3.40 Å
Sb ×4 at 0.9198 0.7500 0.4552; neighbours 8 Hf at 2.79–2.97 Å
Sb ×8 at 0.0726 0.9922 0.8254; neighbours 9 Hf at 2.88–3.18 Å
Volume 171.7 Å³ per formula unit, formation energy -5.20 eV per formula unit

### Cs3Tl2Br9
Space group P2_1 (No. 4), 28 atoms in the conventional cell
Cell: a = 9.502 Å, b = 7.664 Å, c = 13.682 Å, β = 92.79 °
Cs ×2 at 0.6750 0.7507 0.0792; neighbours 12 Br at 3.77–4.01 Å
Cs ×2 at 0.6312 0.2491 0.6137; neighbours 11 Br at 3.59–4.41 Å
Cs ×2 at 0.0286 0.2493 0.2283; neighbours 11 Br at 3.66–3.95 Å
Tl ×2 at 0.8002 0.7552 0.4287; neighbours 5 Br at 2.53–3.49 Å
Tl ×2 at 0.1989 0.7490 0.0859; neighbours 6 Br at 2.62–2.91 Å
Br ×2 at 0.6995 0.0160 0.3318; neighbours 1 Tl at 2.56 Å, 4 Cs at 3.85–4.33 Å
Br ×2 at 0.2988 0.9971 0.6710; neighbours 1 Tl at 2.56 Å, 4 Cs at 3.82–4.41 Å
Br ×2 at 0.0282 0.7499 0.2360; neighbours 2 Tl at 2.68–3.49 Å, 4 Cs at 3.75–3.89 Å
Br ×2 at 0.3548 0.0073 0.1607; neighbours 1 Tl at 2.65 Å, 4 Cs at 3.66–3.83 Å
Br ×2 at 0.6449 0.9914 0.8391; neighbours 1 Tl at 2.65 Å, 4 Cs at 3.66–3.84 Å
Br ×2 at 0.6508 0.7492 0.5844; neighbours 1 Tl at 2.62 Å, 4 Cs at 3.72–3.88 Å
Br ×2 at 0.3152 0.7503 0.9161; neighbours 1 Tl at 2.62 Å, 4 Cs at 3.73–3.99 Å
Br ×2 at 0.0003 0.5003 0.0002; neighbours 2 Tl at 2.89–2.91 Å, 4 Cs at 3.66–3.84 Å
Br ×2 at 0.0447 0.7720 0.5096; neighbours 1 Tl at 2.53 Å, 2 Cs at 3.59–3.69 Å
Volume 497.6 Å³ per formula unit, formation energy -17.83 eV per formula unit